## Crystal structure (computed, ±0.05 eV/atom)

Nb2B3
Space group Cmcm (No. 63), 20 atoms in the conventional cell
Cell: a = 3.298 Å, b = 19.418 Å, c = 3.119 Å
Nb ×4; neighbours 12 B at 2.43–2.49 Å, 8 Nb at 3.03–3.30 Å
Nb ×4; neighbours 7 B at 2.36–2.56 Å, 10 Nb at 2.92–3.30 Å
B ×4; neighbours 3 B at 1.80 Å, 6 Nb at 2.43 Å
B ×4; neighbours 3 B at 1.80–1.83 Å, 6 Nb at 2.36–2.44 Å
B ×4; neighbours 2 B at 1.83 Å, 7 Nb at 2.38–2.56 Å
Volume 49.9 Å³ per formula unit, formation energy -0.820 eV/atom